Relaxed crystal structures (computed, machine-learned potential, ±5 kJ/mol per atom)

Er3Pt23Si11
Space group Fm-3m (No. 225), 296 atoms in the conventional cell
Cell: a = 16.760 Å
Er ×24 at 0.7500 0.2500 0.0000; neighbours 12 Pt at 3.11–3.50 Å, 4 Si at 3.42 Å
Si ×24 at 0.0000 0.0000 0.3282; neighbours 8 Pt at 2.42–2.46 Å
Si ×32 at 0.6651 0.6651 0.3349; neighbours 7 Pt at 2.39–2.48 Å, 3 Er at 3.42 Å
Si ×32 at 0.8935 0.8935 0.1065; neighbours 7 Pt at 2.42–2.54 Å
Pt ×32 at 0.5826 0.5826 0.4174; neighbours 4 Si at 2.39–2.46 Å, 6 Pt at 2.77–2.84 Å
Pt ×32 at 0.8081 0.8081 0.1919; neighbours 4 Si at 2.48 Å, 6 Pt at 2.71–2.75 Å, 3 Er at 3.50 Å
Pt ×24 at 0.5000 0.0000 0.6240; neighbours 4 Si at 2.54 Å, 8 Pt at 2.89–2.94 Å
Pt ×96 at 0.7521 0.0848 0.9152; neighbours 3 Si at 2.40–2.42 Å, 5 Pt at 2.71–2.89 Å, 2 Er at 3.11 Å
Volume 588.5 Å³ per formula unit, formation energy -2936 kJ/mol
Same arrangement of atoms: Dy3Pt23Si11, Tm3Pt23Si11, Ho3Pt23Si11

YSiNO2
Space group Cmcm (No. 63), 60 atoms in the conventional cell
Cell: a = 12.100 Å, b = 6.942 Å, c = 9.125 Å
Y ×8 at 0.6738 0.0000 0.5000; neighbours 6 O at 2.24–2.64 Å, 2 N at 2.39 Å
Y ×4 at 0.5000 0.5000 0.5000; neighbours 6 O at 2.27–2.57 Å, 2 N at 2.38 Å
Si ×8 at 0.6232 0.7125 0.2500; neighbours 2 O at 1.63 Å, 2 N at 1.69 Å
Si ×4 at 0.0000 0.5853 0.2500; neighbours 2 O at 1.65 Å, 2 N at 1.70 Å
N ×4 at 0.0000 0.9027 0.7500; neighbours 2 Si at 1.69 Å, 2 Y at 2.38 Å
N ×8 at 0.6193 0.0434 0.7500; neighbours 2 Si at 1.69 Å, 2 Y at 2.39 Å
O ×16 at 0.6799 0.6549 0.0939; neighbours 1 Si at 1.63 Å, 3 Y at 2.24–2.57 Å
O ×8 at 0.5000 0.1958 0.4097; neighbours 1 Si at 1.65 Å, 3 Y at 2.27–2.64 Å
Volume 63.9 Å³ per formula unit, formation energy -1421 kJ/mol

* * *

Relaxed crystal structures (±0.05 eV/atom)

### Li6V3P8O29
Space group P1 (No. 1), 92 atoms in the conventional cell
Cell: a = 9.601 Å, b = 9.608 Å, c = 13.764 Å, α = 89.05 °, β = 89.89 °, γ = 60.03 °
Li: neighbours 4 O at 1.81–2.34 Å
V: neighbours 6 O at 1.77–2.04 Å
P: neighbours 4 O at 1.46–1.60 Å
O: neighbours 1 to 2 P at 1.46–1.60 Å, 0 to 2 Li at 1.81–2.34 Å, 0 to 1 V at 1.77–2.04 Å
Volume 549.9 Å³ per formula unit, formation energy -2.532 eV/atom

### CH11N2O4P
Space group P2_1/c (No. 14), 76 atoms in the conventional cell
Cell: a = 10.134 Å, b = 8.094 Å, c = 8.072 Å, β = 93.77 °
P ×4 at 0.2616 0.4263 0.3985; neighbours 4 O at 1.51–1.59 Å
H ×4 at 0.3189 0.3359 0.6547; neighbours 1 O at 0.99 Å
H ×4 at 0.0377 0.1638 0.0620; neighbours 1 N at 1.05 Å
H ×4 at 0.9606 0.7695 0.2394; neighbours 1 N at 1.06 Å
H ×4 at 0.1135 0.6735 0.3315; neighbours 1 N at 1.05 Å
H ×4 at 0.5039 0.7491 0.6122; neighbours 1 N at 1.04 Å
H ×4 at 0.3601 0.7796 0.9972; neighbours 1 N at 1.04 Å
H ×4 at 0.3649 0.8457 0.6653; neighbours 1 N at 1.04 Å
H ×4 at 0.1319 0.4859 0.9621
H ×4 at 0.1458 0.5263 0.0443
H ×4 at 0.3592 0.4880 0.9205; neighbours 1 C at 1.09 Å
H ×4 at 0.5110 0.3928 0.1549; neighbours 1 C at 1.09 Å
C ×4 at 0.4492 0.9442 0.4557; neighbours 2 H at 1.09 Å, 1 N at 1.48 Å, 1 C at 1.51 Å
N ×4 at 0.9869 0.2980 0.6651; neighbours 3 H at 1.05 Å
N ×4 at 0.4168 0.6941 0.0658; neighbours 3 H at 1.04 Å, 1 C at 1.48 Å
O ×4 at 0.3222 0.0634 0.0853; neighbours 1 H at 0.99 Å, 1 P at 1.59 Å
O ×4 at 0.2721 0.6048 0.3376; neighbours 1 P at 1.53 Å
O ×4 at 0.1168 0.1254 0.8998; neighbours 1 P at 1.53 Å
O ×4 at 0.3423 0.3065 0.3024; neighbours 1 P at 1.51 Å
Volume 165.2 Å³ per formula unit, formation energy -0.748 eV/atom

### Rb3SbF6
Space group Cm (No. 8), 20 atoms in the conventional cell
Cell: a = 8.947 Å, b = 11.019 Å, c = 7.119 Å, β = 111.61 °
Rb ×2 at 0.0153 0.0000 0.5021; neighbours 6 F at 2.69–2.96 Å
Rb ×4 at 0.2548 0.7515 0.0144; neighbours 6 F at 2.71–3.01 Å
Sb ×2 at 0.9626 0.0000 0.9600; neighbours 6 F at 2.01–2.35 Å
F ×4 at 0.5651 0.6214 0.1846; neighbours 1 Sb at 2.03 Å, 3 Rb at 2.80–2.96 Å
F ×4 at 0.4570 0.3284 0.7806; neighbours 1 Sb at 2.27 Å, 3 Rb at 2.71–3.01 Å
F ×2 at 0.1832 0.0000 0.9467; neighbours 1 Sb at 2.01 Å, 3 Rb at 2.81–2.96 Å
F ×2 at 0.7833 0.0000 0.1316; neighbours 1 Sb at 2.35 Å, 3 Rb at 2.69–2.88 Å
Volume 326.2 Å³ per formula unit, formation energy -2.650 eV/atom